## Crystal structures of Li2TiV2O6 (computed, ±1.7 kcal/mol)

A) C2, 107.2 Å³ per formula unit, energy above the lowest 0.0 kcal/mol
   Li: 6 O at 2.06–2.26 Å
   Ti: 6 O at 1.95 Å
   V: 6 O at 1.97–2.08 Å
   O: 1 Ti at 1.95 Å, 2 V at 2.06–2.08 Å, 3 Li at 2.17–2.26 Å
   O: 2 Ti at 1.95 Å, 1 V at 2.01 Å, 1 Li at 2.06 Å
   O: 3 V at 1.97–2.03 Å, 2 Li at 2.07 Å
B) Cmce, 112.1 Å³ per formula unit, energy above the lowest 12.2 kcal/mol
   Li: 4 O at 1.97–2.12 Å
   Ti: 6 O at 1.94–1.99 Å
   V: 6 O at 1.96–2.08 Å, 1 V at 2.85 Å
   O: 1 Ti at 1.94 Å, 2 V at 1.96 Å
   O: 2 Li at 1.97–2.12 Å, 1 Ti at 1.99 Å, 2 V at 1.99–2.08 Å